Relaxed crystal structures (calculated, from a machine-learned potential, ±1.2 kcal/mol per atom)

### CsMg149
Space group P-6m2 (No. 187), 150 atoms in the conventional cell
Cell: a = 15.955 Å, c = 15.614 Å
Cs ×1 at 0.6667 0.3333 0.5000; neighbours 18 Mg at 3.40–4.45 Å
Mg ×3 at 0.2671 0.5342 0.5000; neighbours 12 Mg at 3.16–3.20 Å
Mg ×3 at 0.0697 0.5348 0.5000; neighbours 12 Mg at 3.15–3.23 Å
Mg ×6 at 0.6684 0.5476 0.5000; neighbours 11 Mg at 3.04–3.45 Å, 1 Cs at 3.40 Å
Mg ×6 at 0.0700 0.7374 0.5000; neighbours 12 Mg at 3.04–3.23 Å
Mg ×3 at 0.8686 0.7373 0.5000; neighbours 12 Mg at 3.11–3.22 Å
Mg ×3 at 0.8677 0.9339 0.5000; neighbours 12 Mg at 3.14–3.21 Å
Mg ×6 at 0.9293 0.4646 0.6651; neighbours 12 Mg at 3.15–3.23 Å, 1 Cs at 4.45 Å
Mg ×2 at 0.3333 0.6667 0.6666; neighbours 12 Mg at 3.18–3.20 Å
Mg ×12 at 0.1325 0.4662 0.6666; neighbours 12 Mg at 3.17–3.23 Å
Mg ×6 at 0.9338 0.8676 0.6675; neighbours 12 Mg at 3.17–3.19 Å
Mg ×6 at 0.1332 0.8668 0.6680; neighbours 12 Mg at 3.15–3.21 Å
Mg ×12 at 0.9357 0.6700 0.6682; neighbours 12 Mg at 3.12–3.23 Å
Mg ×6 at 0.7381 0.4762 0.6775; neighbours 11 Mg at 3.07–3.42 Å, 1 Cs at 3.40 Å
Mg ×6 at 0.0667 0.5333 0.8326; neighbours 12 Mg at 3.17–3.23 Å
Mg ×6 at 0.2668 0.5337 0.8329; neighbours 12 Mg at 3.18 Å
Mg ×6 at 0.8666 0.9333 0.8337; neighbours 12 Mg at 3.17–3.19 Å
Mg ×6 at 0.8666 0.7332 0.8338; neighbours 12 Mg at 3.17–3.20 Å
Mg ×12 at 0.0675 0.3336 0.8342; neighbours 12 Mg at 3.17–3.20 Å
Mg ×2 at 0.6667 0.3333 0.8339; neighbours 12 Mg at 3.14–3.22 Å
Mg ×12 at 0.8689 0.3341 0.8363; neighbours 12 Mg at 3.07–3.24 Å
Mg ×3 at 0.7334 0.4668 0.0000; neighbours 12 Mg at 3.17–3.21 Å
Mg ×3 at 0.5327 0.4673 0.0000; neighbours 12 Mg at 3.15–3.21 Å
Mg ×6 at 0.1337 0.4672 0.0000; neighbours 12 Mg at 3.18–3.20 Å
Mg ×1 at 0.3333 0.6667 0.0000; neighbours 12 Mg at 3.18 Å
Mg ×6 at 0.7338 0.6678 0.0000; neighbours 12 Mg at 3.15–3.20 Å
Mg ×3 at 0.7333 0.8667 0.0000; neighbours 12 Mg at 3.17–3.20 Å
Mg ×3 at 0.9335 0.8671 0.0000; neighbours 12 Mg at 3.18 Å
Volume 3442.2 Å³ per formula unit, formation energy 58 kcal/mol

---

### Hf3N2O3
Space group Cm (No. 8), 32 atoms in the conventional cell
Cell: a = 10.556 Å, b = 3.990 Å, c = 10.584 Å, β = 90.67 °
Hf ×2 at 0.6842 0.5000 0.2489; neighbours 4 O at 2.04–2.23 Å, 2 N at 2.05–2.18 Å
Hf ×2 at 0.6446 0.5000 0.9405; neighbours 3 O at 2.07–2.29 Å, 3 N at 2.09–2.19 Å
Hf ×2 at 0.6374 0.5000 0.5559; neighbours 3 O at 2.02–2.36 Å, 3 N at 2.04–2.13 Å
Hf ×2 at 0.8086 0.0000 0.7496; neighbours 4 O at 2.10 Å, 2 N at 2.14 Å
Hf ×2 at 0.8574 0.0000 0.0564; neighbours 3 O at 2.07–2.39 Å, 3 N at 2.10–2.18 Å
Hf ×2 at 0.8632 0.0000 0.4401; neighbours 2 N at 2.03–2.21 Å, 4 O at 2.08–2.24 Å
N ×2 at 0.8000 0.5000 0.0795; neighbours 4 Hf at 2.10–2.19 Å
N ×2 at 0.5464 0.5000 0.3844; neighbours 3 Hf at 2.03–2.05 Å
N ×2 at 0.7046 0.0000 0.5748; neighbours 4 Hf at 2.13–2.21 Å
N ×2 at 0.7011 0.0000 0.9197; neighbours 4 Hf at 2.09–2.18 Å
O ×2 at 0.8093 0.5000 0.4200; neighbours 4 Hf at 2.08–2.33 Å
O ×2 at 0.7480 0.5000 0.7515; neighbours 4 Hf at 2.10–2.36 Å
O ×2 at 0.5459 0.5000 0.1122; neighbours 3 Hf at 2.04–2.11 Å
O ×2 at 0.7551 0.0000 0.2571; neighbours 4 Hf at 2.13–2.39 Å
O ×2 at 0.9560 0.0000 0.8848; neighbours 3 Hf at 2.07–2.10 Å
O ×2 at 0.9579 0.0000 0.6202; neighbours 3 Hf at 2.02–2.14 Å
Volume 111.4 Å³ per formula unit, formation energy -534 kcal/mol

---

### TiV2Mn
Space group Cmm2 (No. 35), 8 atoms in the conventional cell
Cell: a = 2.989 Å, b = 4.410 Å, c = 8.293 Å
Ti ×2 at 0.5000 0.0000 0.0159; neighbours 4 Mn at 2.51–2.99 Å, 6 Ti at 2.66–2.99 Å, 5 V at 2.75–3.91 Å
Mn ×2 at 0.0000 0.0000 0.2593; neighbours 4 V at 2.41–2.90 Å, 4 Ti at 2.51–2.99 Å, 6 Mn at 2.66–2.99 Å
V ×2 at 0.5000 0.0000 0.4869; neighbours 4 Mn at 2.41–2.90 Å, 10 V at 2.56–3.03 Å, 1 Ti at 3.91 Å
V ×2 at 0.0000 0.0000 0.7379; neighbours 10 V at 2.56–3.03 Å, 4 Ti at 2.75–3.19 Å
Volume 54.7 Å³ per formula unit, formation energy 0 kcal/mol

---

Relaxed crystal structures (±0.05 eV/atom)

### CoWN3
Space group P-1 (No. 2), 20 atoms in the conventional cell
Cell: a = 5.784 Å, b = 6.691 Å, c = 7.334 Å, α = 106.78 °, β = 110.26 °, γ = 104.99 °
Co ×2; neighbours 5 N at 1.88–2.02 Å, 1 W at 2.67 Å
Co ×2; neighbours 5 N at 1.88–1.98 Å, 1 W at 2.63 Å
W ×2; neighbours 6 N at 1.79–2.36 Å, 1 Co at 2.63 Å
W ×2; neighbours 6 N at 1.79–2.38 Å, 1 Co at 2.67 Å, 1 W at 2.89 Å
N ×2; neighbours 3 Co at 1.88–1.91 Å, 1 W at 2.03 Å
N ×2; neighbours 3 W at 1.79–2.38 Å
N ×2; neighbours 3 Co at 1.89–1.98 Å, 1 W at 1.99 Å
N ×2; neighbours 3 W at 1.98–2.36 Å, 2 Co at 1.98–2.00 Å
N ×2; neighbours 2 W at 1.79–2.00 Å
N ×2; neighbours 2 W at 1.92–2.12 Å, 2 Co at 1.93–2.02 Å
Volume 58.4 Å³ per formula unit, formation energy 0.305 eV/atom

---

### LiCoOF2
Space group C2/c (No. 15), 40 atoms in the conventional cell
Cell: a = 10.627 Å, b = 7.315 Å, c = 6.080 Å, β = 111.55 °
Li ×4; neighbours 6 F at 1.92–2.16 Å
Li ×4; neighbours 2 F at 1.84 Å, 2 O at 1.95 Å
Co ×8; neighbours 2 O at 1.74–1.85 Å, 3 F at 1.91–2.08 Å
O ×8; neighbours 2 Co at 1.74–1.85 Å, 1 Li at 1.95 Å
F ×8; neighbours 3 Li at 1.84–2.16 Å, 1 Co at 1.91 Å
F ×8; neighbours 1 Li at 1.92 Å, 2 Co at 1.99–2.08 Å
Volume 54.9 Å³ per formula unit, formation energy -2.129 eV/atom

---

### Ti3Sb
Space group Pm-3n (No. 223), 8 atoms in the conventional cell
Cell: a = 5.198 Å
Ti ×6; neighbours 10 Ti at 2.60–3.18 Å, 4 Sb at 2.91 Å
Sb ×2; neighbours 12 Ti at 2.91 Å
Volume 70.2 Å³ per formula unit, formation energy -0.426 eV/atom

---

### NaVH8N2F6
Space group Fm-3m (No. 225), 72 atoms in the conventional cell
Cell: a = 8.337 Å
Na ×4; neighbours 6 F at 2.22 Å
V ×4; neighbours 6 F at 1.95 Å
H ×32; neighbours 1 N at 1.02 Å
N ×8; neighbours 4 H at 1.02 Å
F ×24; neighbours 1 V at 1.95 Å, 1 Na at 2.22 Å
Volume 144.8 Å³ per formula unit, formation energy -1.677 eV/atom

---

### La2ThSe5
Space group Pnma (No. 62), 32 atoms in the conventional cell
Cell: a = 12.518 Å, b = 8.616 Å, c = 7.908 Å
La ×8; neighbours 8 Se at 3.04–3.24 Å
Th ×4; neighbours 8 Se at 2.85–3.88 Å
Se ×8; neighbours 2 Th at 2.85–2.93 Å, 2 La at 3.04–3.07 Å
Se ×4; neighbours 1 Th at 2.95 Å, 4 La at 3.15–3.24 Å
Se ×4; neighbours 1 Th at 3.02 Å, 4 La at 3.11–3.13 Å
Se ×4; neighbours 2 Th at 2.98–3.88 Å, 4 La at 3.08–3.12 Å
Volume 213.2 Å³ per formula unit, formation energy -2.237 eV/atom

---

### RbCoCu3Se4
Space group P-43m (No. 215), 9 atoms in the conventional cell
Cell: a = 6.043 Å
Rb ×1; neighbours 4 Se at 2.99 Å
Co ×1; neighbours 4 Se at 2.24 Å
Cu ×3; neighbours 4 Se at 2.52 Å
Se ×4; neighbours 1 Co at 2.24 Å, 3 Cu at 2.52 Å, 1 Rb at 2.99 Å
Volume 220.6 Å³ per formula unit, formation energy -0.280 eV/atom